# Mg6MoC polymorphs (computed, ±1.2 kcal/mol)

A) P1, 148.9 Å³ per formula unit, energy above the lowest 0.0 kcal/mol; a = 5.326 Å, b = 5.405 Å, c = 5.435 Å, α = 99.0 °, β = 101.5 °, γ = 98.3 °
   Mg (0.657, 0.988, 0.467): 1 C at 2.28 Å, 10 Mg at 2.92–3.30 Å, 2 Mo at 3.01–3.10 Å
   Mg (0.073, 0.710, 0.328): 10 Mg at 2.89–3.30 Å, 2 Mo at 3.03–3.15 Å
   Mg (0.919, 0.126, 0.032): 1 C at 2.28 Å, 10 Mg at 2.96–3.33 Å, 2 Mo at 3.11–3.27 Å
   Mg (0.467, 0.399, 0.173): 1 C at 2.23 Å, 10 Mg at 2.96–3.31 Å, 2 Mo at 2.97–3.06 Å
   Mg (0.336, 0.809, 0.863): 1 C at 2.22 Å, 10 Mg at 2.89–3.30 Å, 2 Mo at 3.00–3.10 Å
   Mg (0.786, 0.521, 0.729): 1 C at 2.27 Å, 10 Mg at 2.92–3.33 Å, 2 Mo at 2.96–3.08 Å
   Mo (0.234, 0.263, 0.597): 1 C at 1.90 Å, 12 Mg at 2.96–3.27 Å
   C (0.528, 0.185, 0.810): 1 Mo at 1.90 Å, 5 Mg at 2.22–2.28 Å
B) Amm2, 170.4 Å³ per formula unit, energy above the lowest 19.8 kcal/mol; a = 3.180 Å, b = 9.852 Å, c = 10.875 Å
   Mg (0.000, 0.675, 0.090): 1 Mo at 2.79 Å, 8 Mg at 3.18–3.45 Å
   Mg (0.000, 0.500, 0.844): 10 Mg at 3.07–3.19 Å
   Mg (0.500, 0.766, 0.847): 1 C at 2.36 Å, 2 Mo at 2.86 Å, 8 Mg at 3.07–3.27 Å
   Mg (0.500, 0.500, 0.594): 1 C at 2.17 Å, 4 Mg at 3.15–3.18 Å, 2 Mo at 3.64 Å
   Mo (0.000, 0.500, 0.292): 2 C at 1.94 Å, 8 Mg at 2.79–3.64 Å, 2 Mo at 3.18 Å
   C (0.500, 0.500, 0.394): 2 Mo at 1.94 Å, 3 Mg at 2.17–2.36 Å


# JMoC2 (Pnma), J = Gd, Dy, Ho and Er (±0.05 eV per atom)

compound: GdMoC2, DyMoC2, HoMoC2, ErMoC2
a (Å): 5.706, 5.663, 5.647, 5.630
b (Å): 3.397, 3.349, 3.334, 3.320
c (Å): 10.811, 10.760, 10.742, 10.721
volume per formula unit (Å³): 52.4, 51.0, 50.6, 50.1
formation energy (eV per formula unit): -1.21, -1.44, -1.50, -1.56


# MoC polymorphs (±0.3 kcal/mol)

a) P-6m2, 20.5 Å³ per formula unit, relative energy 0.0 kcal/mol; a = 2.898 Å, c = 2.815 Å
   Mo (0.667, 0.333, 0.500): 6 C at 2.19 Å, 8 Mo at 2.82–2.90 Å
   C (0.000, 0.000, 0.000): 6 Mo at 2.19 Å
b) P6_3/mmc, 20.5 Å³ per formula unit, relative energy 11.4 kcal/mol; a = 3.038 Å, c = 15.372 Å
   Mo (0.667, 0.333, 0.922): 6 C at 2.12–2.22 Å, 12 Mo at 2.97–3.17 Å
   Mo (0.000, 0.000, 0.250): 6 C at 2.18 Å, 12 Mo at 3.04–3.17 Å
   C (0.667, 0.333, 0.334): 6 Mo at 2.18–2.22 Å
   C (0.000, 0.000, 0.000): 6 Mo at 2.12 Å
c) Fm-3m, 20.5 Å³ per formula unit, relative energy 13.4 kcal/mol; a = 4.348 Å
   Mo (0.000, 0.500, 0.500): 6 C at 2.17 Å, 12 Mo at 3.07 Å
   C (0.500, 0.000, 0.000): 6 Mo at 2.17 Å
d) P6_3/mmc, 20.7 Å³ per formula unit, relative energy 9.6 kcal/mol; a = 2.997 Å, c = 10.651 Å
   Mo (0.667, 0.333, 0.880): 6 C at 2.15–2.22 Å, 10 Mo at 2.77–3.09 Å
   C (0.000, 0.000, 0.000): 6 Mo at 2.15 Å
   C (0.667, 0.333, 0.250): 6 Mo at 2.22 Å
e) F-43m, 25.3 Å³ per formula unit, relative energy 32.8 kcal/mol; a = 4.663 Å
   Mo (0.250, 0.250, 0.250): 4 C at 2.02 Å, 12 Mo at 3.30 Å
   C (0.500, 0.500, 0.500): 4 Mo at 2.02 Å


# Mo2H9C2NO7 polymorphs (±14 kJ/mol)

A) P1, 239.5 Å³ per formula unit, relative energy 533.9 kJ/mol; a = 9.252 Å, b = 10.642 Å, c = 11.523 Å, α = 104.9 °, β = 108.0 °, γ = 106.4 °
   Mo: 6 O at 1.68–2.37 Å
   H: 0 to 1 O at 0.97 Å, 0 to 1 C at 1.09 Å
   C: 3 H at 1.09 Å, 1 N at 1.49 Å
   N: 0 to 4 C at 1.49 Å
   O: 0 to 5 Mo at 1.68–2.37 Å, 0 to 1 H at 0.97 Å, 0 to 1 O at 1.21 Å

B) C2/m, 209.7 Å³ per formula unit, relative energy 0.0 kJ/mol; a = 11.054 Å, b = 16.294 Å, c = 9.929 Å, β = 110.3 °
   Mo: 6 O at 1.69–2.43 Å
   H: 0 to 1 N at 1.02 Å, 0 to 1 O at 0.97 Å, 0 to 1 C at 1.09 Å
   C: 3 H at 1.09 Å, 1 N at 1.49 Å
   N: 0 to 4 C at 1.49 Å, 0 to 4 H at 1.02 Å
   O: 0 to 5 Mo at 1.69–2.43 Å, 0 to 2 H at 0.97 Å


# Mo2H12C4N2O15 polymorphs (±7 meV/atom)

1) P2_1/c, 416.7 Å³ per formula unit, relative energy 357 meV/atom; a = 9.122 Å, b = 15.990 Å, c = 5.721 Å, β = 92.9 °
   Mo: 6 O at 1.68–2.33 Å
   H: 0 to 1 C at 1.09 Å, 0 to 1 O at 0.97 Å, 0 to 1 N at 1.05 Å
   C: 1 to 2 O at 1.21–1.31 Å, 1 C at 1.52 Å, 0 to 1 H at 1.09 Å
   N: 1 H at 1.05 Å, 1 O at 1.21 Å
   O: 0 to 1 C at 1.21–1.31 Å, 0 to 2 Mo at 1.68–2.33 Å, 0 to 2 H at 0.97 Å, 0 to 1 N at 1.21 Å
2) P2_1/c, 354.8 Å³ per formula unit, relative energy 0 meV/atom; a = 7.458 Å, b = 14.288 Å, c = 6.675 Å, β = 93.9 °
   Mo: 6 O at 1.70–2.28 Å
   H: 0 to 1 O at 0.98 Å, 0 to 1 N at 1.02 Å
   C: 2 O at 1.21–1.30 Å, 1 C at 1.55 Å
   N: 4 H at 1.02 Å
   O: 0 to 1 C at 1.21–1.30 Å, 0 to 2 Mo at 1.70–2.28 Å, 0 to 2 H at 0.98 Å
3) P1, 393.2 Å³ per formula unit, relative energy 603 meV/atom; a = 6.769 Å, b = 7.529 Å, c = 15.485 Å, α = 90.0 °, β = 90.2 °, γ = 94.8 °
   Mo: 6 O at 1.68–2.36 Å
   H: 0 to 1 O at 0.97–1.03 Å, 0 to 1 H at 0.74 Å, 0 to 1 C at 1.09 Å
   C: 1 to 2 O at 1.22–1.42 Å, 1 C at 1.51 Å, 0 to 2 H at 1.09 Å
   O: 0 to 2 H at 0.97–1.03 Å, 0 to 1 C at 1.22–1.42 Å, 0 to 2 Mo at 1.68–2.36 Å, 0 to 1 O at 1.45–1.48 Å


# MoFe11C4 polymorphs (±10 kJ/mol)

A) Pmmm, 167.4 Å³ per formula unit, energy above the lowest 153.2 kJ/mol
   Fe: 1 to 4 C at 1.82–2.05 Å, 11 to 14 Fe at 2.40–3.18 Å, 0 to 2 Mo at 2.80–3.17 Å
   Mo: 4 C at 2.11 Å, 12 Fe at 2.80–3.17 Å, 2 Mo at 2.91 Å
   C: 4 to 6 Fe at 1.82–2.05 Å, 0 to 2 Mo at 2.11 Å

B) P1, 156.1 Å³ per formula unit, energy above the lowest 0.0 kJ/mol
   Fe: 2 to 3 C at 1.96–2.61 Å, 9 to 11 Fe at 2.43–2.76 Å, 0 to 3 Mo at 2.54–3.70 Å
   Mo: 3 C at 2.15–2.35 Å, 15 Fe at 2.54–3.70 Å
   C: 7 to 8 Fe at 1.96–2.61 Å, 0 to 1 Mo at 2.15–2.35 Å


# Mo2C4NO7 polymorphs (±9 kJ/mol)

a) P1, 193.4 Å³ per formula unit, relative energy 0.0 kJ/mol; a = 8.104 Å, b = 10.464 Å, c = 11.097 Å, α = 116.3 °, β = 96.4 °, γ = 107.0 °
   Mo: 5 to 7 O at 1.66–2.62 Å
   C: 0 to 3 C at 1.21–1.51 Å, 0 to 1 O at 1.14–1.35 Å, 0 to 1 N at 1.18–1.41 Å
   N: 2 C at 1.18–1.41 Å
   O: 0 to 4 Mo at 1.66–2.62 Å, 0 to 1 C at 1.14–1.35 Å
b) P-1, 201.0 Å³ per formula unit, relative energy 60.9 kJ/mol; a = 8.770 Å, b = 8.932 Å, c = 12.015 Å, α = 70.5 °, β = 68.8 °, γ = 71.0 °
   Mo: 6 O at 1.66–2.61 Å
   C: 0 to 1 O at 1.15–1.32 Å, 0 to 2 C at 1.26–1.47 Å, 0 to 1 N at 1.23–1.42 Å
   N: 2 C at 1.23–1.42 Å
   O: 0 to 5 Mo at 1.66–2.61 Å, 0 to 1 C at 1.15–1.32 Å


# Mg14MoC polymorphs (±2 kcal/mol)

1) P1, 339.0 Å³ per formula unit, energy above the lowest 0.0 kcal/mol; a = 6.146 Å, b = 6.181 Å, c = 10.403 Å, α = 93.0 °, β = 97.2 °, γ = 119.3 °
   Mg: 9 to 11 Mg at 2.94–3.51 Å, 0 to 2 Mo at 2.86–3.12 Å, 0 to 1 C at 2.17–2.21 Å
   Mo: 12 Mg at 2.86–3.12 Å
   C: 6 Mg at 2.17–2.21 Å

2) Amm2, 338.4 Å³ per formula unit, energy above the lowest 19.8 kcal/mol; a = 8.924 Å, b = 7.603 Å, c = 9.975 Å
   Mg: 8 to 11 Mg at 2.88–3.38 Å, 0 to 1 C at 2.25–2.32 Å, 0 to 2 Mo at 2.79–3.31 Å
   Mo: 12 Mg at 2.79–3.31 Å
   C: 6 Mg at 2.25–2.32 Å